Crystal structures of Li3Fe3OF7 (calculated, machine-learned potential, ±9 kJ/mol)

1) Cc, 153.5 Å³ per formula unit, energy above the lowest 0.0 kJ/mol; a = 10.443 Å, b = 5.961 Å, c = 10.437 Å, β = 109.1 °
   Li: 3 to 6 F at 1.91–2.10 Å, 0 to 1 O at 1.93 Å
   Fe: 1 O at 1.93 Å, 5 F at 2.01–2.21 Å
   O: 3 Fe at 1.93 Å, 1 Li at 1.93 Å
   F: 1 to 2 Li at 1.91–2.10 Å, 2 to 3 Fe at 2.01–2.21 Å
2) P1, 154.0 Å³ per formula unit, energy above the lowest 26.4 kJ/mol; a = 3.060 Å, b = 5.011 Å, c = 10.042 Å, α = 90.0 °, β = 90.8 °, γ = 90.5 °
   Li: 2 to 6 F at 1.76–2.22 Å, 0 to 2 O at 1.97 Å
   Fe: 0 to 2 O at 1.96–2.10 Å, 4 to 6 F at 1.98–2.27 Å
   O: 3 Fe at 1.96–2.10 Å, 2 Li at 1.97 Å
   F: 0 to 3 Li at 1.76–2.22 Å, 1 to 3 Fe at 1.98–2.27 Å
3) Cm, 153.9 Å³ per formula unit, energy above the lowest 9.8 kJ/mol; a = 10.331 Å, b = 6.022 Å, c = 5.923 Å, β = 123.4 °
   Li: 0 to 1 O at 1.94 Å, 4 to 6 F at 1.89–2.28 Å
   Fe: 1 O at 1.86–1.93 Å, 3 to 5 F at 1.99–2.15 Å
   O: 3 Fe at 1.86–1.93 Å, 1 Li at 1.94 Å
   F: 1 to 3 Fe at 1.99–2.15 Å, 1 to 3 Li at 1.89–2.28 Å